# Relaxed crystal structures (calculated, from a machine-learned potential, ±3 kJ/mol per atom)

SrLa3Mn4O10
Space group Cc (No. 9), 72 atoms in the conventional cell
Cell: a = 17.144 Å, b = 5.461 Å, c = 11.359 Å, β = 109.26 °
Sr ×4 at 0.3866 0.9964 0.1877; neighbours 9 O at 2.44–3.25 Å
La ×4 at 0.1106 0.9906 0.0454; neighbours 9 O at 2.32–3.33 Å
La ×4 at 0.3880 0.4870 0.4548; neighbours 9 O at 2.36–3.37 Å
La ×4 at 0.1091 0.4933 0.3129; neighbours 8 O at 2.37–2.92 Å
Mn ×4 at 0.4984 0.0011 0.0007; neighbours 6 O at 1.90–2.34 Å
Mn ×4 at 0.2499 0.9656 0.3478; neighbours 4 O at 1.99–2.12 Å
Mn ×4 at 0.2509 0.4600 0.1520; neighbours 4 O at 2.00–2.10 Å
Mn ×4 at 0.4970 0.5008 0.2490; neighbours 6 O at 2.05–2.25 Å
O ×4 at 0.2440 0.0844 0.1730; neighbours 2 Mn at 2.06 Å, 1 La at 2.32 Å, 1 Sr at 2.44 Å
O ×4 at 0.2494 0.5803 0.3267; neighbours 2 Mn at 2.10–2.12 Å, 2 La at 2.40 Å
O ×4 at 0.3660 0.5020 0.1490; neighbours 2 Mn at 2.00–2.16 Å, 2 La at 2.36–3.37 Å, 2 Sr at 2.74–2.80 Å
O ×4 at 0.1342 0.0207 0.3484; neighbours 2 Mn at 2.01–2.25 Å, 4 La at 2.40–3.33 Å
O ×4 at 0.0121 0.2568 0.6261; neighbours 2 Mn at 1.90–2.06 Å, 3 La at 2.56–2.78 Å, 1 Sr at 2.82 Å
O ×4 at 0.4976 0.7579 0.8805; neighbours 2 Mn at 1.90–2.05 Å, 3 La at 2.65 Å, 1 Sr at 2.73 Å
O ×4 at 0.0192 0.2568 0.1279; neighbours 2 Mn at 1.91–2.08 Å, 3 La at 2.51–2.79 Å, 1 Sr at 2.89 Å
O ×4 at 0.4840 0.7518 0.3771; neighbours 2 Mn at 1.90–2.06 Å, 3 La at 2.56–2.81 Å, 1 Sr at 2.61 Å
O ×4 at 0.1396 0.5397 0.0314; neighbours 2 Mn at 2.00–2.34 Å, 3 La at 2.37–3.05 Å
O ×4 at 0.3635 0.0453 0.4594; neighbours 2 Mn at 1.99–2.22 Å, 2 La at 2.45–3.08 Å, 2 Sr at 2.50–3.25 Å
Volume 251.0 Å³ per formula unit, formation energy -4992 kJ/mol

Sr3LaMn4O12
Space group Im-3m (No. 229), 40 atoms in the conventional cell
Cell: a = 7.626 Å
Sr ×6 at 0.0000 0.0000 0.5000; neighbours 12 O at 2.70–2.73 Å
La ×2 at 0.0000 0.0000 0.0000; neighbours 12 O at 2.66 Å
Mn ×8 at 0.2500 0.7500 0.2500; neighbours 6 O at 1.91 Å
O ×24 at 0.0000 0.7534 0.2466; neighbours 2 Mn at 1.91 Å, 1 La at 2.66 Å, 3 Sr at 2.70–2.73 Å
Volume 221.8 Å³ per formula unit, formation energy -5167 kJ/mol